## Crystal structure (calculated, ±3 kJ/mol per atom)

### SrLaMnO4
Space group Cmcm (No. 63), 28 atoms in the conventional cell
Cell: a = 5.332 Å, b = 13.033 Å, c = 5.342 Å
Sr ×4 at 0.5000 0.6045 0.2500
La ×4 at 0.0000 0.6082 0.7500
Mn ×4 at 0.5000 0.2536 0.2500
O ×4 at 0.0000 0.4276 0.7500
O ×4 at 0.5000 0.4169 0.2500
O ×8 at 0.2500 0.2500 0.0000
Volume 92.8 Å³ per formula unit, formation energy -2050 kJ/mol

* * *

## Crystal structure (±0.03 eV/atom)

### SrLa3MnO8
Space group P2_1/m (No. 11), 26 atoms in the conventional cell
Cell: a = 5.187 Å, b = 10.718 Å, c = 6.932 Å, β = 111.54 °
Sr ×2 at 0.6212 0.2500 0.7803; neighbours 9 O at 2.54–3.01 Å
La ×4 at 0.8624 1.0000 0.2281; neighbours 9 O at 2.28–2.70 Å
La ×2 at 0.3473 0.2500 0.2282; neighbours 9 O at 2.50–2.67 Å
Mn ×2 at 0.9766 0.2500 0.5102; neighbours 6 O at 1.75–2.09 Å
O ×4 at 0.7545 0.1260 0.5039; neighbours 1 Mn at 1.75 Å, 3 La at 2.55–2.63 Å, 1 Sr at 2.62 Å
O ×2 at 0.8215 0.2500 0.1858; neighbours 1 Mn at 2.09 Å, 4 La at 2.58–2.70 Å, 1 Sr at 2.61 Å
O ×4 at 0.6896 0.9759 0.8772; neighbours 4 La at 2.28–2.70 Å, 1 Sr at 3.01 Å
O ×2 at 0.1346 0.2500 0.8148; neighbours 1 Mn at 1.96 Å, 2 Sr at 2.58–2.62 Å, 3 La at 2.67–2.70 Å
O ×4 at 0.2372 0.1334 0.5006; neighbours 1 Mn at 1.86 Å, 3 La at 2.50–2.59 Å, 1 Sr at 2.54 Å
Volume 179.3 Å³ per formula unit, formation energy -3.036 eV/atom